# Crystal structures (calculated, from a machine-learned potential, ±0.7 kcal/mol per atom)

MgCr4O12
Space group P1 (No. 1), 17 atoms in the conventional cell
Cell: a = 4.735 Å, b = 6.350 Å, c = 9.267 Å, α = 105.63 °, β = 98.37 °, γ = 93.48 °
Mg ×1 at 0.5812 0.6645 0.8553; neighbours 4 O at 1.92–2.01 Å
Cr ×1 at 0.0118 0.2035 0.3047; neighbours 4 O at 1.58–1.78 Å
Cr ×1 at 0.5204 0.1395 0.7924; neighbours 4 O at 1.58–1.85 Å
Cr ×1 at 0.4670 0.8606 0.2284; neighbours 4 O at 1.57–1.75 Å
Cr ×1 at 0.9984 0.8025 0.6606; neighbours 4 O at 1.57–1.82 Å
O ×1 at 0.1839 0.6524 0.7513; neighbours 1 Cr at 1.64 Å, 1 Mg at 1.97 Å
O ×1 at 0.2193 0.3434 0.4541; neighbours 1 Cr at 1.58 Å
O ×1 at 0.6720 0.3637 0.7669; neighbours 1 Cr at 1.64 Å, 1 Mg at 1.97 Å
O ×1 at 0.2101 0.0289 0.1830; neighbours 2 Cr at 1.75–1.77 Å
O ×1 at 0.7546 0.0321 0.3546; neighbours 2 Cr at 1.75–1.78 Å
O ×1 at 0.3885 0.1721 0.9425; neighbours 1 Cr at 1.58 Å
O ×1 at 0.5723 0.7300 0.0697; neighbours 1 Cr at 1.65 Å, 1 Mg at 1.92 Å
O ×1 at 0.2306 0.0141 0.6417; neighbours 2 Cr at 1.75–1.78 Å
O ×1 at 0.7479 0.9120 0.7867; neighbours 2 Cr at 1.82–1.85 Å, 1 Mg at 2.01 Å
O ×1 at 0.3327 0.7078 0.3145; neighbours 1 Cr at 1.57 Å
O ×1 at 0.8204 0.6728 0.5014; neighbours 1 Cr at 1.57 Å
O ×1 at 0.8585 0.3522 0.2112; neighbours 1 Cr at 1.58 Å
Volume 264.0 Å³ per formula unit, formation energy -668 kcal/mol

MgCr4O12
Space group P1 (No. 1), 17 atoms in the conventional cell
Cell: a = 5.142 Å, b = 5.851 Å, c = 7.891 Å, α = 81.23 °, β = 73.03 °, γ = 89.48 °
Mg ×1 at 0.4968 0.9973 0.0151; neighbours 6 O at 2.03–2.18 Å
Cr ×1 at 0.1331 0.8528 0.7514; neighbours 4 O at 1.58–1.89 Å
Cr ×1 at 0.3518 0.4566 0.2824; neighbours 4 O at 1.58–1.89 Å
Cr ×1 at 0.6161 0.5493 0.7689; neighbours 4 O at 1.58–1.77 Å
Cr ×1 at 0.8797 0.1608 0.2568; neighbours 4 O at 1.58–1.77 Å
O ×1 at 0.2519 0.0328 0.8521; neighbours 1 Cr at 1.63 Å, 1 Mg at 2.04 Å
O ×1 at 0.2337 0.8949 0.5399; neighbours 1 Cr at 1.58 Å
O ×1 at 0.2740 0.5758 0.8293; neighbours 2 Cr at 1.70–1.86 Å
O ×1 at 0.2368 0.2131 0.1856; neighbours 2 Cr at 1.77–1.89 Å, 1 Mg at 2.15 Å
O ×1 at 0.2446 0.4052 0.4936; neighbours 1 Cr at 1.58 Å
O ×1 at 0.3026 0.7115 0.1820; neighbours 1 Cr at 1.63 Å, 1 Mg at 2.03 Å
O ×1 at 0.6943 0.2987 0.8561; neighbours 1 Cr at 1.62 Å, 1 Mg at 2.08 Å
O ×1 at 0.7314 0.5807 0.5581; neighbours 1 Cr at 1.58 Å
O ×1 at 0.7577 0.7760 0.8430; neighbours 2 Cr at 1.77–1.89 Å, 1 Mg at 2.18 Å
O ×1 at 0.7195 0.4052 0.2100; neighbours 2 Cr at 1.69–1.84 Å
O ×1 at 0.7843 0.9666 0.1594; neighbours 1 Cr at 1.62 Å, 1 Mg at 2.11 Å
O ×1 at 0.7813 0.0813 0.4663; neighbours 1 Cr at 1.58 Å
Volume 224.3 Å³ per formula unit, formation energy -688 kcal/mol

MgCrO2
Space group C2/m (No. 12), 8 atoms in the conventional cell
Cell: a = 5.457 Å, b = 2.901 Å, c = 5.730 Å, β = 117.85 °
Mg ×2 at 0.5000 0.0000 0.5000; neighbours 6 O at 2.09–2.13 Å
Cr ×2 at 0.5000 0.5000 0.0000; neighbours 4 O at 2.04 Å
O ×4 at 0.2138 0.5000 0.2700; neighbours 2 Cr at 2.04 Å, 3 Mg at 2.09–2.13 Å
Volume 40.1 Å³ per formula unit, formation energy -224 kcal/mol

Mg3CrO4
Space group Pm-3m (No. 221), 8 atoms in the conventional cell
Cell: a = 4.235 Å
Mg ×3 at 0.5000 0.0000 0.0000; neighbours 6 O at 2.12 Å
Cr ×1 at 0.5000 0.5000 0.5000; neighbours 6 O at 2.12 Å
O ×3 at 0.0000 0.5000 0.5000; neighbours 2 Cr at 2.12 Å, 4 Mg at 2.12 Å
O ×1 at 0.0000 0.0000 0.0000; neighbours 6 Mg at 2.12 Å
Volume 76.0 Å³ per formula unit, formation energy -502 kcal/mol
Same arrangement of atoms: Mg3GaO4, Ba3SrO4, Mg3MoO4, Mg3YO4